# Relaxed crystal structures (computed, machine-learned potential, ±0.03 eV per atom)

BaSnS2
Space group P2_1/c (No. 14), 16 atoms in the conventional cell
Cell: a = 6.069 Å, b = 12.083 Å, c = 6.224 Å, β = 96.99 °
Ba ×4 at 0.4386 0.1195 0.7423; neighbours 6 S at 3.12–3.20 Å
Sn ×4 at 0.9545 0.1305 0.2010; neighbours 3 S at 2.51–2.60 Å
S ×4 at 0.9249 0.1612 0.6102; neighbours 2 Sn at 2.58–2.60 Å, 2 Ba at 3.17–3.20 Å
S ×4 at 0.3713 0.3757 0.7352; neighbours 1 Sn at 2.51 Å, 4 Ba at 3.12–3.16 Å
Volume 113.2 Å³ per formula unit, formation energy -6.11 eV per formula unit

LiFe2P2O8
Space group Pc (No. 7), 26 atoms in the conventional cell
Cell: a = 7.916 Å, b = 5.170 Å, c = 8.253 Å, β = 106.12 °
Li ×2 at 0.4930 0.3337 0.7049; neighbours 4 O at 1.93–2.07 Å
Fe ×2 at 0.1207 0.3189 0.7981; neighbours 4 O at 1.82–1.94 Å
Fe ×2 at 0.6636 0.8249 0.6112; neighbours 4 O at 1.92–2.04 Å
P ×2 at 0.7475 0.6719 0.9832; neighbours 4 O at 1.51–1.54 Å
P ×2 at 0.2644 0.8127 0.6734; neighbours 4 O at 1.52–1.55 Å
O ×2 at 0.6792 0.3987 0.9252; neighbours 1 P at 1.54 Å, 1 Fe at 1.95 Å, 1 Li at 2.03 Å
O ×2 at 0.2158 0.6540 0.8115; neighbours 1 P at 1.54 Å, 1 Fe at 1.88 Å
O ×2 at 0.7962 0.8183 0.8440; neighbours 1 P at 1.51 Å, 1 Fe at 1.92 Å
O ×2 at 0.2883 0.1005 0.7295; neighbours 1 P at 1.55 Å, 1 Fe at 1.94 Å, 1 Li at 2.07 Å
O ×2 at 0.4309 0.7016 0.6440; neighbours 1 P at 1.52 Å, 1 Li at 1.99 Å, 1 Fe at 2.04 Å
O ×2 at 0.1126 0.7952 0.5101; neighbours 1 P at 1.54 Å, 1 Fe at 1.86 Å
O ×2 at 0.6047 0.1890 0.5445; neighbours 1 P at 1.54 Å, 1 Li at 1.93 Å, 1 Fe at 1.98 Å
O ×2 at 0.9111 0.3467 0.6361; neighbours 1 P at 1.54 Å, 1 Fe at 1.82 Å
Volume 162.2 Å³ per formula unit, formation energy -29.15 eV per formula unit

Li2Mn3B3O9
Space group P-1 (No. 2), 34 atoms in the conventional cell
Cell: a = 6.052 Å, b = 7.684 Å, c = 8.801 Å, α = 109.76 °, β = 105.90 °, γ = 100.26 °
Li ×2 at 0.3266 0.0080 0.3822; neighbours 4 O at 1.90–1.98 Å
Li ×2 at 0.6571 0.3219 0.0472; neighbours 4 O at 1.88–1.96 Å
Mn ×2 at 0.3485 0.5917 0.5930; neighbours 5 O at 1.92–2.08 Å
Mn ×2 at 0.2578 0.0066 0.7214; neighbours 5 O at 2.07–2.27 Å
Mn ×2 at 0.0559 0.2966 0.9585; neighbours 5 O at 2.02–2.27 Å
B ×2 at 0.6929 0.9472 0.9319; neighbours 3 O at 1.36–1.39 Å
B ×2 at 0.5965 0.3456 0.7171; neighbours 3 O at 1.35–1.43 Å
B ×2 at 0.9642 0.6901 0.3723; neighbours 3 O at 1.37–1.39 Å
O ×2 at 0.5637 0.8738 0.7560; neighbours 1 B at 1.38 Å, 1 Li at 1.93 Å, 2 Mn at 2.08–2.27 Å
O ×2 at 0.4012 0.5310 0.3728; neighbours 1 B at 1.43 Å, 2 Mn at 1.93–1.96 Å
O ×2 at 0.8333 0.1337 0.0264; neighbours 1 B at 1.36 Å, 1 Li at 1.93 Å, 1 Mn at 2.02 Å
O ×2 at 0.3377 0.1717 0.9816; neighbours 1 B at 1.39 Å, 1 Li at 1.88 Å, 2 Mn at 2.07–2.10 Å
O ×2 at 0.7465 0.4188 0.8859; neighbours 1 B at 1.36 Å, 1 Li at 1.96 Å, 2 Mn at 2.06–2.27 Å
O ×2 at 0.1074 0.7186 0.5376; neighbours 1 B at 1.39 Å, 2 Mn at 1.94–2.10 Å
O ×2 at 0.4589 0.1590 0.6250; neighbours 1 B at 1.35 Å, 2 Li at 1.90–1.98 Å, 1 Mn at 2.07 Å
O ×2 at 0.7823 0.5192 0.2736; neighbours 1 B at 1.37 Å, 1 Li at 1.89 Å, 1 Mn at 1.92 Å
O ×2 at 0.0071 0.8321 0.3133; neighbours 1 B at 1.37 Å, 1 Li at 1.95 Å, 2 Mn at 2.15–2.21 Å
Volume 176.7 Å³ per formula unit, formation energy -41.19 eV per formula unit